Crystal structures (computed, machine-learned potential, ±0.05 eV/atom)

ZnNiFe4O8
Space group R3m (No. 160), 42 atoms in the conventional cell
Cell: a = 5.921 Å, c = 14.405 Å
Zn ×3 at 0.3333 0.6667 0.6643
Fe ×9 at 0.1644 0.8356 0.2091
Fe ×3 at 0.3333 0.6667 0.4187
Ni ×3 at 0.3333 0.6667 0.0411
O ×3 at 0.3333 0.6667 0.8003
O ×9 at 0.1792 0.8208 0.9524
O ×3 at 0.3333 0.6667 0.2858
O ×9 at 0.4925 0.5075 0.1295
Volume 145.8 Å³ per formula unit, formation energy -1.683 eV/atom
Same arrangement of atoms: LiCr4InS8, AgAl4InS8, CuAl4InS8, MgCoFe4O8

Ti3PO7
Space group R3m (No. 160), 33 atoms in the conventional cell
Cell: a = 8.051 Å, c = 7.098 Å
Ti ×9 at 0.4658 0.9316 0.0682
P ×3 at 0.3333 0.6667 0.6742
O ×9 at 0.5623 0.1245 0.2791
O ×9 at 0.2108 0.7892 0.1853
O ×3 at 0.3333 0.6667 0.8970
Volume 132.8 Å³ per formula unit, formation energy -2.915 eV/atom
Same arrangement of atoms: Ga3PO7, Fe3PO7

NaMgAs
Space group P4/nmm (No. 129), 6 atoms in the conventional cell, origin choice 2
Cell: a = 4.375 Å, c = 7.087 Å
Na ×2 at 0.2500 0.2500 0.3678
Mg ×2 at 0.2500 0.7500 0.0000
As ×2 at 0.2500 0.2500 0.7836
Volume 67.8 Å³ per formula unit, formation energy -0.776 eV/atom
Same arrangement of atoms: CoPdP

CaRu2P2
Space group I4/mmm (No. 139), 10 atoms in the conventional cell
Cell: a = 4.042 Å, c = 9.646 Å
Ca ×2 at 0.5000 0.5000 0.5000
P ×4 at 0.0000 0.0000 0.6304
Ru ×4 at 0.5000 0.0000 0.7500
Volume 78.8 Å³ per formula unit, formation energy -0.907 eV/atom
Same arrangement of atoms: TmPd2Si2, CaZn2Si2, CaIr2Ge2, CaCo2P2

LiBaP
Space group P-6m2 (No. 187), 3 atoms in the conventional cell
Cell: a = 4.383 Å, c = 4.460 Å
Ba ×1 at 0.6667 0.3333 0.5000
Li ×1 at 0.0000 0.0000 0.0000
P ×1 at 0.3333 0.6667 0.0000
Volume 74.2 Å³ per formula unit, formation energy -1.053 eV/atom
Same arrangement of atoms: GdZnSi, LiSrP, SmZnSi, SmCuSi

MgH8C2N2S2O4
Space group P2_1/c (No. 14), 38 atoms in the conventional cell
Cell: a = 7.769 Å, b = 9.063 Å, c = 7.251 Å, β = 113.22 °
Mg ×2 at 0.5000 0.0000 0.0000
H ×4 at 0.2574 0.9416 0.1654
H ×4 at 0.2920 0.5403 0.1095
H ×4 at 0.8189 0.1238 0.0457
H ×4 at 0.6169 0.1932 0.3185
C ×4 at 0.7769 0.7155 0.1413
S ×4 at 0.9099 0.5674 0.1866
N ×4 at 0.6815 0.8202 0.1051
O ×4 at 0.2969 0.6146 0.5738
O ×4 at 0.3927 0.5895 0.2180
Volume 234.6 Å³ per formula unit, formation energy -0.858 eV/atom

BaMg14FeO16
Space group Pmm2 (No. 25), 32 atoms in the conventional cell
Cell: a = 4.152 Å, b = 8.120 Å, c = 10.264 Å
Ba ×1 at 0.0000 0.5000 0.4461
Mg ×1 at 0.0000 0.0000 0.4794
Mg ×1 at 0.0000 0.5000 0.9797
Mg ×1 at 0.5000 0.0000 0.2727
Mg ×1 at 0.5000 0.0000 0.7914
Mg ×1 at 0.5000 0.5000 0.1799
Mg ×1 at 0.5000 0.5000 0.7638
Mg ×2 at 0.5000 0.2464 0.9880
Mg ×2 at 0.5000 0.2337 0.5662
Mg ×2 at 0.0000 0.2397 0.1931
Mg ×2 at 0.0000 0.2492 0.7567
Fe ×1 at 0.0000 0.0000 0.9812
O ×2 at 0.0000 0.2464 0.9955
O ×2 at 0.0000 0.2237 0.5564
O ×2 at 0.5000 0.2514 0.2105
O ×2 at 0.5000 0.2435 0.7682
O ×1 at 0.5000 0.0000 0.9870
O ×1 at 0.5000 0.0000 0.4780
O ×1 at 0.5000 0.5000 0.9850
O ×1 at 0.5000 0.5000 0.5648
O ×1 at 0.0000 0.0000 0.2654
O ×1 at 0.0000 0.0000 0.7806
O ×1 at 0.0000 0.5000 0.1907
O ×1 at 0.0000 0.5000 0.7850
Volume 346.1 Å³ per formula unit, formation energy -2.843 eV/atom

Ce2Pd2Sn
Space group P4/mbm (No. 127), 10 atoms in the conventional cell
Cell: a = 7.671 Å, c = 3.868 Å
Ce ×4 at 0.1772 0.6772 0.5000
Sn ×2 at 0.5000 0.5000 0.0000
Pd ×4 at 0.6274 0.1274 0.0000
Volume 113.8 Å³ per formula unit, formation energy -0.975 eV/atom
Same arrangement of atoms: Pr2Au2Cd, Np2Pd2In, Np2Ni2In, Pu2Ni2Sn